Mixtures of solids and their lowest-energy products at 0 K (computed, from a machine-learned potential)

AgBr + IrBr3: no products of lower energy found
CaSe + Er2Se3: no products of lower energy found
SrF2 + CaF2: no products of lower energy found